MgLa2 polymorphs (calculated, ±0.5 kcal/mol)

1) C2/c, 97.4 Å³ per formula unit, energy above the lowest 3.8 kcal/mol
   La: 5 Mg at 3.49–3.73 Å, 10 La at 3.53–4.91 Å
   Mg: 10 La at 3.49–3.73 Å

2) C2/m, 98.7 Å³ per formula unit, energy above the lowest 2.2 kcal/mol
   La: 3 Mg at 3.43–4.00 Å, 10 La at 3.66–3.86 Å
   La: 5 Mg at 3.44–3.85 Å, 9 La at 3.66–5.04 Å
   Mg: 2 Mg at 3.01 Å, 8 La at 3.43–4.00 Å

3) I4/mmm, 99.8 Å³ per formula unit, energy above the lowest 0.3 kcal/mol
   La: 4 Mg at 3.41 Å, 9 La at 3.74–3.98 Å
   Mg: 8 La at 3.41 Å

4) Cmcm, 99.8 Å³ per formula unit, energy above the lowest 0.0 kcal/mol
   La: 6 Mg at 3.39–3.48 Å, 8 La at 3.82–4.17 Å
   La: 2 Mg at 3.42 Å, 10 La at 3.56–3.92 Å
   Mg: 8 La at 3.39–3.48 Å

5) R32, 97.4 Å³ per formula unit, energy above the lowest 5.6 kcal/mol
   La: 10 La at 3.40–5.02 Å, 4 Mg at 3.55–3.58 Å
   La: 6 Mg at 3.58 Å, 12 La at 3.61–5.02 Å
   Mg: 9 La at 3.55–3.58 Å